Crystal structures (calculated, machine-learned potential, ±0.03 eV/atom)

Sb3O7
Space group Imma (No. 74), 40 atoms in the conventional cell
Cell: a = 7.442 Å, b = 10.920 Å, c = 6.572 Å
Sb ×8 at 0.2500 0.0404 0.7500; neighbours 6 O at 1.94–2.18 Å
Sb ×4 at 0.7500 0.2500 0.2500; neighbours 6 O at 1.91–2.01 Å
O ×16 at 0.7219 0.1072 0.0602; neighbours 3 Sb at 2.01–2.18 Å
O ×4 at 0.0000 0.2500 0.1875; neighbours 2 Sb at 1.91 Å
O ×8 at 0.0000 0.4150 0.7846; neighbours 2 Sb at 1.94 Å
Volume 133.5 Å³ per formula unit, formation energy -1.326 eV/atom

Sb2O3
Space group P2_1/c (No. 14), 20 atoms in the conventional cell
Cell: a = 8.158 Å, b = 4.724 Å, c = 10.559 Å, β = 121.50 °
Sb ×4 at 0.1018 0.6579 0.1945; neighbours 3 O at 1.96–2.01 Å
Sb ×4 at 0.4114 0.1909 0.0995; neighbours 4 O at 1.95–2.41 Å
O ×4 at 0.0536 0.0576 0.2154; neighbours 2 Sb at 1.96–2.00 Å
O ×4 at 0.6004 0.3434 0.3068; neighbours 2 Sb at 1.95–2.04 Å
O ×4 at 0.6556 0.1128 0.1060; neighbours 3 Sb at 1.99–2.41 Å
Volume 86.7 Å³ per formula unit, formation energy -1.455 eV/atom

Sb2O5
Space group Pbam (No. 55), 14 atoms in the conventional cell
Cell: a = 6.196 Å, b = 7.222 Å, c = 3.714 Å
Sb ×4 at 0.2742 0.3838 0.5000; neighbours 6 O at 1.89–2.07 Å
O ×4 at 0.3064 0.3438 0.0000; neighbours 2 Sb at 1.89 Å
O ×4 at 0.6071 0.3569 0.5000; neighbours 3 Sb at 2.01–2.07 Å
O ×2 at 0.0000 0.5000 0.5000; neighbours 2 Sb at 1.89 Å
Volume 83.1 Å³ per formula unit, formation energy -1.431 eV/atom

SbO2
Space group P1 (No. 1), 36 atoms in the conventional cell
Cell: a = 6.352 Å, b = 7.557 Å, c = 14.799 Å, α = 83.60 °, β = 88.53 °, γ = 66.98 °
Sb ×1 at 0.3076 0.3635 0.8586; neighbours 6 O at 1.94–2.09 Å
Sb ×1 at 0.5183 0.8816 0.4659; neighbours 3 O at 1.96–2.02 Å
Sb ×1 at 0.6106 0.2481 0.6919; neighbours 6 O at 1.95–2.09 Å
Sb ×1 at 0.9041 0.7631 0.8432; neighbours 3 O at 1.96–2.08 Å
Sb ×1 at 0.9552 0.1283 0.5414; neighbours 3 O at 1.95–2.03 Å
Sb ×1 at 0.8086 0.3897 0.8458; neighbours 6 O at 1.91–2.12 Å
Sb ×1 at 0.3488 0.7177 0.3150; neighbours 6 O at 1.93–2.13 Å
Sb ×1 at 0.4949 0.4799 0.5022; neighbours 6 O at 1.93–2.11 Å
Sb ×1 at 0.6506 0.6670 0.1396; neighbours 6 O at 1.92–2.15 Å
Sb ×1 at 0.2572 0.0774 0.1592; neighbours 3 O at 1.96–2.04 Å
Sb ×1 at 0.1318 0.6462 0.1255; neighbours 3 O at 1.98–2.09 Å
Sb ×1 at 0.7229 0.2085 0.0656; neighbours 3 O at 1.91–2.10 Å
O ×1 at 0.6925 0.6427 0.8866; neighbours 2 Sb at 1.92–1.96 Å
O ×1 at 0.0940 0.2599 0.9199; neighbours 2 Sb at 1.97 Å
O ×1 at 0.0193 0.5167 0.7757; neighbours 3 Sb at 2.08–2.12 Å
O ×1 at 0.1837 0.6009 0.9157; neighbours 2 Sb at 1.94–1.98 Å
O ×1 at 0.3659 0.3607 0.5996; neighbours 2 Sb at 1.95 Å
O ×1 at 0.4381 0.1535 0.7818; neighbours 2 Sb at 1.95 Å
O ×1 at 0.6165 0.2739 0.9287; neighbours 3 Sb at 2.07–2.10 Å
O ×1 at 0.5005 0.4742 0.7708; neighbours 3 Sb at 2.06–2.11 Å
O ×1 at 0.7887 0.0192 0.6320; neighbours 2 Sb at 1.95–1.99 Å
O ×1 at 0.7004 0.2408 0.4543; neighbours 2 Sb at 1.95–1.97 Å
O ×1 at 0.7709 0.3770 0.5965; neighbours 3 Sb at 2.03–2.11 Å
O ×1 at 0.8855 0.1878 0.7685; neighbours 2 Sb at 1.91–1.98 Å
O ×1 at 0.0927 0.8188 0.2304; neighbours 2 Sb at 1.93–2.09 Å
O ×1 at 0.2636 0.5520 0.4072; neighbours 2 Sb at 1.93–1.96 Å
O ×1 at 0.4066 0.7262 0.5542; neighbours 2 Sb at 1.96 Å
O ×1 at 0.2524 0.9449 0.3839; neighbours 2 Sb at 1.97 Å
O ×1 at 0.3662 0.8678 0.0797; neighbours 2 Sb at 1.97–2.00 Å
O ×1 at 0.5138 0.5317 0.2323; neighbours 2 Sb at 1.93–2.00 Å
O ×1 at 0.5163 0.8719 0.2372; neighbours 3 Sb at 2.04–2.15 Å
O ×1 at 0.6317 0.6332 0.4074; neighbours 3 Sb at 2.02–2.13 Å
O ×1 at 0.6636 0.4808 0.0589; neighbours 2 Sb at 1.92 Å
O ×1 at 0.8179 0.8142 0.0733; neighbours 2 Sb at 1.99–2.02 Å
O ×1 at 0.9512 0.5169 0.1944; neighbours 2 Sb at 1.94–1.98 Å
O ×1 at 0.4239 0.2299 0.1022; neighbours 2 Sb at 1.91–1.96 Å
Volume 54.1 Å³ per formula unit, formation energy -1.341 eV/atom

Sb2O5
Space group P2_1/c (No. 14), 28 atoms in the conventional cell
Cell: a = 8.157 Å, b = 4.784 Å, c = 9.841 Å, β = 110.04 °
Sb ×4 at 0.6875 0.5188 0.5444; neighbours 6 O at 1.93–2.12 Å
Sb ×4 at 0.1124 0.9853 0.1695; neighbours 6 O at 1.88–2.08 Å
O ×4 at 0.4838 0.7193 0.4183; neighbours 2 Sb at 1.93–1.95 Å
O ×4 at 0.9033 0.2985 0.6884; neighbours 3 Sb at 1.98–2.12 Å
O ×4 at 0.2750 0.2305 0.2941; neighbours 2 Sb at 1.88–1.93 Å
O ×4 at 0.0948 0.2063 0.9825; neighbours 3 Sb at 2.05–2.09 Å
O ×4 at 0.2774 0.7867 0.1076; neighbours 2 Sb at 1.91–1.96 Å
Volume 90.2 Å³ per formula unit, formation energy -1.415 eV/atom

Sb2O5
Space group P1 (No. 1), 28 atoms in the conventional cell
Cell: a = 7.991 Å, b = 8.206 Å, c = 8.209 Å, α = 92.78 °, β = 117.06 °, γ = 112.62 °
Sb ×1 at 0.3318 0.8805 0.0960; neighbours 4 O at 2.00–2.26 Å
Sb ×1 at 0.6458 0.2632 0.1070; neighbours 3 O at 1.95–2.09 Å
Sb ×1 at 0.8340 0.9176 0.2211; neighbours 4 O at 1.98–2.34 Å
Sb ×1 at 0.3618 0.4754 0.1652; neighbours 4 O at 1.99–2.22 Å
Sb ×1 at 0.2596 0.3311 0.5338; neighbours 3 O at 1.92–2.07 Å
Sb ×1 at 0.6848 0.7435 0.6553; neighbours 4 O at 2.00–2.34 Å
Sb ×1 at 0.7759 0.3843 0.6831; neighbours 6 O at 1.95–2.05 Å
Sb ×1 at 0.4512 0.0071 0.6668; neighbours 6 O at 1.91–2.18 Å
O ×1 at 0.4977 0.7996 0.7325; neighbours 2 Sb at 1.93–2.05 Å
O ×1 at 0.7513 0.1797 0.7981; neighbours 2 Sb at 1.95 Å
O ×1 at 0.6965 0.5289 0.3322; neighbours 1 O at 1.45 Å, 1 Sb at 2.22 Å
O ×1 at 0.5117 0.7438 0.2019; neighbours 3 Sb at 1.99–2.34 Å
O ×1 at 0.0556 0.1820 0.2767; neighbours 2 Sb at 1.92–2.07 Å
O ×1 at 0.4418 0.1514 0.1859; neighbours 2 Sb at 1.95–2.00 Å
O ×1 at 0.1370 0.8621 0.4868; neighbours 1 O at 1.45 Å, 1 Sb at 2.01 Å
O ×1 at 0.3938 0.1196 0.8306; neighbours 2 Sb at 1.91–2.09 Å
O ×1 at 0.4557 0.2222 0.5387; neighbours 3 Sb at 2.05–2.09 Å
O ×1 at 0.8050 0.5760 0.5376; neighbours 1 O at 1.45 Å, 2 Sb at 2.03–2.34 Å
O ×1 at 0.6263 0.0113 0.0920; neighbours 3 Sb at 1.98–2.20 Å
O ×1 at 0.3545 0.8756 0.3808; neighbours 1 O at 1.46 Å, 2 Sb at 2.18–2.26 Å
O ×1 at 0.1491 0.7525 0.3528; neighbours 2 O at 1.45 Å
O ×1 at 0.7071 0.5534 0.7954; neighbours 2 Sb at 2.00 Å
O ×1 at 0.4053 0.5289 0.4322; neighbours 3 Sb at 2.05–2.09 Å
O ×1 at 0.0967 0.5276 0.0608; neighbours 1 O at 1.50 Å, 1 Sb at 2.12 Å
O ×1 at 0.9024 0.0196 0.4909; neighbours 1 O at 1.43 Å, 1 Sb at 2.07 Å
O ×1 at 0.8394 0.2725 0.5028; neighbours 1 O at 1.45 Å, 1 Sb at 2.05 Å
O ×1 at 0.0813 0.5158 0.8714; neighbours 1 O at 1.50 Å, 1 Sb at 1.97 Å
O ×1 at 0.7469 0.0748 0.4715; neighbours 2 O at 1.43–1.45 Å
Volume 106.5 Å³ per formula unit, formation energy -0.886 eV/atom